# Relaxed crystal structures (computed, from a machine-learned potential, ±1.2 kcal/mol per atom)

### Zr5S8
Space group F-43m (No. 216), 52 atoms in the conventional cell
Cell: a = 10.436 Å
Zr ×16 at 0.8910 0.6090 0.6090; neighbours 6 S at 2.52–2.70 Å
Zr ×4 at 0.5000 0.5000 0.5000; neighbours 4 S at 2.43 Å
S ×16 at 0.6346 0.8654 0.8654; neighbours 4 Zr at 2.43–2.70 Å
S ×16 at 0.1308 0.8692 0.8692; neighbours 3 Zr at 2.52 Å
Volume 284.1 Å³ per formula unit, formation energy -496 kcal/mol
Same arrangement of atoms: Ce5S8

---

### Mn2O3F
Space group C2/m (No. 12), 24 atoms in the conventional cell
Cell: a = 9.056 Å, b = 5.861 Å, c = 4.458 Å, β = 92.13 °
Mn ×2 at 0.0000 0.0000 0.5000; neighbours 6 O at 1.90–1.99 Å
Mn ×2 at 0.0000 0.5000 0.5000; neighbours 2 F at 1.83 Å, 4 O at 1.88 Å
Mn ×4 at 0.7500 0.2500 0.0000; neighbours 4 O at 1.92 Å, 2 F at 2.03 Å
O ×4 at 0.3416 0.5000 0.7986; neighbours 3 Mn at 1.92–1.99 Å
O ×8 at 0.0907 0.2521 0.7018; neighbours 3 Mn at 1.88–1.93 Å
F ×4 at 0.8524 0.5000 0.7688; neighbours 3 Mn at 1.83–2.03 Å
Volume 59.1 Å³ per formula unit, formation energy -280 kcal/mol

---

### Er2CuAl3
Space group R-3m (No. 166), 18 atoms in the conventional cell
Cell: a = 5.475 Å, c = 12.966 Å
Er ×6 at 0.6667 0.3333 0.9577; neighbours 9 Al at 3.14–3.18 Å, 3 Cu at 3.21 Å, 4 Er at 3.23–3.35 Å
Al ×9 at 0.5000 0.5000 0.5000; neighbours 2 Cu at 2.68 Å, 4 Al at 2.74 Å, 6 Er at 3.14–3.18 Å
Cu ×3 at 0.0000 0.0000 0.0000; neighbours 6 Al at 2.68 Å, 6 Er at 3.21 Å
Volume 112.2 Å³ per formula unit, formation energy -71 kcal/mol
Same arrangement of atoms: Zr2CrCo3, Hf2ZnAl3, Tb2PtAl3, Hf2AgAl3

---

### CeCrSb3
Space group Pbcm (No. 57), 20 atoms in the conventional cell
Cell: a = 13.012 Å, b = 6.153 Å, c = 6.068 Å
Ce ×4 at 0.1909 0.0040 0.7500; neighbours 9 Sb at 3.24–3.31 Å, 2 Cr at 3.56 Å, 4 Ce at 4.29–4.36 Å
Cr ×4 at 0.5923 0.2500 0.5000; neighbours 6 Sb at 2.69–2.74 Å, 2 Cr at 3.03 Å, 2 Ce at 3.56 Å
Sb ×4 at 0.9984 0.2500 0.5000; neighbours 4 Sb at 3.03–3.08 Å, 4 Ce at 3.29 Å
Sb ×4 at 0.4351 0.1085 0.7500; neighbours 4 Cr at 2.69 Å, 1 Sb at 3.15 Å, 1 Ce at 3.24 Å
Sb ×4 at 0.2784 0.4995 0.7500; neighbours 2 Cr at 2.74 Å, 1 Sb at 3.15 Å, 4 Ce at 3.24–3.31 Å
Volume 121.5 Å³ per formula unit, formation energy -71 kcal/mol

---

### Na4MgV4O10
Space group P1 (No. 1), 19 atoms in the conventional cell
Cell: a = 5.476 Å, b = 5.737 Å, c = 7.820 Å, α = 111.24 °, β = 110.05 °, γ = 90.51 °
Na ×1 at 0.4057 0.9307 0.8307; neighbours 7 O at 2.28–2.46 Å
Na ×1 at 0.6361 0.0574 0.2293; neighbours 8 O at 2.18–2.89 Å
Na ×1 at 0.9195 0.3314 0.7683; neighbours 8 O at 2.16–2.95 Å
Na ×1 at 0.0717 0.6097 0.1680; neighbours 7 O at 2.30–2.49 Å
Mg ×1 at 0.4161 0.9452 0.4989; neighbours 5 O at 2.00–2.11 Å
V ×1 at 0.9953 0.0087 0.0020; neighbours 6 O at 1.72–2.36 Å
V ×1 at 0.5022 0.4714 0.0027; neighbours 6 O at 1.74–2.55 Å
V ×1 at 0.8221 0.6641 0.5055; neighbours 4 O at 1.86–1.93 Å
V ×1 at 0.3238 0.3877 0.5027; neighbours 4 O at 1.88–1.90 Å
O ×1 at 0.7555 0.2607 0.0559; neighbours 2 V at 1.89–1.99 Å, 4 Na at 2.32–2.84 Å
O ×1 at 0.6826 0.7080 0.9856; neighbours 2 V at 1.74–2.36 Å, 4 Na at 2.30–2.85 Å
O ×1 at 0.2369 0.2614 0.0148; neighbours 2 V at 1.91–1.93 Å, 4 Na at 2.27–2.81 Å
O ×1 at 0.1474 0.7467 0.9358; neighbours 2 V at 1.72–2.55 Å, 4 Na at 2.28–2.89 Å
O ×1 at 0.7605 0.9274 0.7041; neighbours 2 V at 1.86–2.11 Å, 1 Mg at 2.05 Å, 2 Na at 2.28–2.46 Å
O ×1 at 0.1561 0.0737 0.2940; neighbours 2 V at 1.89–2.03 Å, 1 Mg at 2.11 Å, 3 Na at 2.46–2.84 Å
O ×1 at 0.3545 0.2689 0.7028; neighbours 2 V at 1.88–2.05 Å, 1 Mg at 2.08 Å, 3 Na at 2.46–2.95 Å
O ×1 at 0.5595 0.7096 0.2963; neighbours 2 V at 1.87–2.11 Å, 1 Mg at 2.07 Å, 2 Na at 2.31–2.49 Å
O ×1 at 0.1721 0.6842 0.5007; neighbours 2 V at 1.90–1.93 Å, 1 Mg at 2.00 Å, 2 Na at 2.31–2.34 Å
O ×1 at 0.6670 0.3699 0.5018; neighbours 2 V at 1.87–1.89 Å, 2 Na at 2.16–2.18 Å
Volume 212.6 Å³ per formula unit, formation energy -985 kcal/mol

---

### CuTbSe2
Space group P3m1 (No. 156), 4 atoms in the conventional cell
Cell: a = 4.075 Å, c = 6.402 Å
Tb ×1 at 0.0000 0.0000 0.8023; neighbours 6 Se at 2.80–2.92 Å
Cu ×1 at 0.6667 0.3333 0.1866; neighbours 4 Se at 2.42–2.46 Å
Se ×1 at 0.3333 0.6667 0.0719; neighbours 3 Cu at 2.46 Å, 3 Tb at 2.92 Å
Se ×1 at 0.6667 0.3333 0.5651; neighbours 1 Cu at 2.42 Å, 3 Tb at 2.80 Å
Volume 92.1 Å³ per formula unit, formation energy -134 kcal/mol
Same arrangement of atoms: CuYSe2, CuDySe2, ZnZrN2

---

### LaI4O12
Space group P2_1/c (No. 14), 68 atoms in the conventional cell
Cell: a = 10.644 Å, b = 7.434 Å, c = 14.296 Å, β = 109.82 °
La ×4 at 0.6836 0.2615 0.6379; neighbours 9 O at 2.43–2.73 Å
I ×4 at 0.0455 0.1418 0.7674; neighbours 3 O at 1.80–1.83 Å
I ×4 at 0.8477 0.3356 0.9377; neighbours 3 O at 1.79–1.83 Å
I ×4 at 0.5319 0.7512 0.6427; neighbours 3 O at 1.78–1.83 Å
I ×4 at 0.2950 0.3033 0.5495; neighbours 4 O at 1.80–2.41 Å
O ×4 at 0.8787 0.0653 0.7009; neighbours 1 I at 1.80 Å, 1 La at 2.45 Å
O ×4 at 0.1018 0.9132 0.8067; neighbours 1 I at 1.83 Å, 1 La at 2.43 Å
O ×4 at 0.0413 0.2149 0.8871; neighbours 1 I at 1.81 Å
O ×4 at 0.7356 0.2671 0.8184; neighbours 1 I at 1.79 Å, 1 La at 2.45 Å
O ×4 at 0.7175 0.4067 0.9866; neighbours 1 I at 1.83 Å, 1 La at 2.63 Å
O ×4 at 0.8980 0.5571 0.9089; neighbours 1 I at 1.82 Å
O ×4 at 0.6122 0.9634 0.6724; neighbours 1 I at 1.78 Å, 1 La at 2.45 Å
O ×4 at 0.6692 0.5956 0.6842; neighbours 1 I at 1.80 Å, 1 La at 2.59 Å
O ×4 at 0.5230 0.7440 0.5123; neighbours 2 I at 1.83–2.41 Å, 1 La at 2.50 Å
O ×4 at 0.4438 0.2960 0.6586; neighbours 1 I at 1.81 Å, 1 La at 2.68 Å
O ×4 at 0.2977 0.5363 0.5162; neighbours 1 I at 1.80 Å, 1 La at 2.73 Å
O ×4 at 0.1727 0.3498 0.6178; neighbours 1 I at 1.91 Å
Volume 266.1 Å³ per formula unit, formation energy -321 kcal/mol

---

### Ca5Cr2N6
Space group Pm (No. 6), 13 atoms in the conventional cell
Cell: a = 6.361 Å, b = 4.947 Å, c = 6.934 Å, β = 105.59 °
Ca ×1 at 0.2200 0.0000 0.4275; neighbours 5 N at 2.41–2.79 Å
Ca ×1 at 0.8911 0.5000 0.1090; neighbours 5 N at 2.44–2.78 Å
Ca ×1 at 0.4039 0.5000 0.1459; neighbours 5 N at 2.42–2.51 Å
Ca ×1 at 0.0922 0.0000 0.8792; neighbours 5 N at 2.47–2.60 Å
Ca ×1 at 0.7432 0.5000 0.6028; neighbours 5 N at 2.37–3.04 Å
Cr ×1 at 0.2877 0.5000 0.7028; neighbours 3 N at 1.68–1.80 Å
Cr ×1 at 0.7135 0.0000 0.2876; neighbours 3 N at 1.71–1.74 Å
N ×1 at 0.2494 0.5000 0.4429; neighbours 1 Cr at 1.75 Å, 5 Ca at 2.48–3.04 Å
N ×1 at 0.8986 0.0000 0.1436; neighbours 1 Cr at 1.74 Å, 4 Ca at 2.43–2.48 Å
N ×1 at 0.0955 0.5000 0.8524; neighbours 1 Cr at 1.80 Å, 5 Ca at 2.42–2.48 Å
N ×1 at 0.4331 0.0000 0.1876; neighbours 1 Cr at 1.73 Å, 4 Ca at 2.41–2.60 Å
N ×1 at 0.8302 0.0000 0.5406; neighbours 1 Cr at 1.71 Å, 4 Ca at 2.49–2.79 Å
N ×1 at 0.5460 0.5000 0.8476; neighbours 1 Cr at 1.68 Å, 3 Ca at 2.37–2.47 Å
Volume 210.1 Å³ per formula unit, formation energy -248 kcal/mol